Crystal structures (calculated, ±5 kJ/mol per atom)

### SrCuLaS3
Space group Pnma (No. 62), 24 atoms in the conventional cell
Cell: a = 11.142 Å, b = 4.104 Å, c = 11.540 Å
Sr ×4 at 0.3190 0.7500 0.9933; neighbours 8 S at 3.00–3.77 Å
La ×4 at 0.4881 0.7500 0.3174; neighbours 7 S at 2.89–3.00 Å
Cu ×4 at 0.2447 0.7500 0.7124; neighbours 4 S at 2.32–2.37 Å
S ×4 at 0.2223 0.7500 0.3060; neighbours 2 Cu at 2.35 Å, 2 La at 2.96 Å, 3 Sr at 3.02–3.77 Å
S ×4 at 0.0499 0.7500 0.6402; neighbours 1 Cu at 2.32 Å, 2 La at 2.93 Å, 3 Sr at 3.00–3.04 Å
S ×4 at 0.3839 0.7500 0.5574; neighbours 1 Cu at 2.37 Å, 3 La at 2.89–3.00 Å, 2 Sr at 3.14 Å
Volume 131.9 Å³ per formula unit, formation energy -1155 kJ/mol

### La4Cu5Sb8
Space group P4mm (No. 99), 17 atoms in the conventional cell
Cell: a = 4.378 Å, c = 20.803 Å
La ×1 at 0.5000 0.5000 0.3798; neighbours 9 Sb at 3.28–4.06 Å, 4 Cu at 3.42 Å, 4 La at 4.38 Å
La ×1 at 0.5000 0.5000 0.8682; neighbours 9 Sb at 3.24–4.02 Å, 5 Cu at 3.33–4.09 Å, 4 La at 4.38 Å
La ×1 at 0.0000 0.0000 0.1243; neighbours 8 Cu at 3.33–3.47 Å, 9 Sb at 3.34–4.22 Å, 4 La at 4.38 Å
La ×1 at 0.0000 0.0000 0.6244; neighbours 9 Sb at 3.27–4.10 Å, 4 Cu at 3.38 Å, 4 La at 4.38 Å
Cu ×2 at 0.5000 0.0000 0.2537; neighbours 4 Sb at 2.62–2.67 Å, 4 Cu at 3.10 Å, 4 La at 3.42–3.47 Å
Cu ×2 at 0.5000 0.0000 0.7479; neighbours 4 Sb at 2.66 Å, 4 Cu at 3.10 Å, 4 La at 3.33–3.38 Å
Cu ×1 at 0.5000 0.5000 0.0650; neighbours 5 Sb at 2.49–2.65 Å, 5 La at 3.33–4.09 Å
Sb ×2 at 0.5000 0.0000 0.9935; neighbours 2 Cu at 2.65 Å, 4 Sb at 3.10 Å, 4 La at 3.40–3.49 Å
Sb ×2 at 0.5000 0.0000 0.5017; neighbours 4 Sb at 3.10 Å, 4 La at 3.35 Å
Sb ×1 at 0.5000 0.5000 0.1845; neighbours 5 Cu at 2.49–2.62 Å, 5 La at 3.34–4.06 Å
Sb ×1 at 0.5000 0.5000 0.6751; neighbours 4 Cu at 2.66 Å, 5 La at 3.27–4.02 Å
Sb ×1 at 0.0000 0.0000 0.3273; neighbours 4 Cu at 2.67 Å, 5 La at 3.28–4.22 Å
Sb ×1 at 0.0000 0.0000 0.8217; neighbours 4 Cu at 2.67 Å, 5 La at 3.24–4.10 Å
Volume 398.8 Å³ per formula unit, formation energy -1330 kJ/mol

### LaCuSb2
Space group P4/nmm (No. 129), 8 atoms in the conventional cell, origin choice 2
Cell: a = 4.335 Å, c = 10.342 Å
La ×2 at 0.7500 0.7500 0.7512; neighbours 9 Sb at 3.25–4.13 Å, 4 Cu at 3.38 Å, 4 La at 4.33 Å
Cu ×2 at 0.2500 0.7500 0.5000; neighbours 4 Sb at 2.65 Å, 4 Cu at 3.06 Å, 4 La at 3.38 Å
Sb ×2 at 0.2500 0.7500 0.0000; neighbours 4 Sb at 3.06 Å, 4 La at 3.36 Å
Sb ×2 at 0.7500 0.7500 0.3519; neighbours 4 Cu at 2.65 Å, 5 La at 3.25–4.13 Å
Volume 97.2 Å³ per formula unit, formation energy -341 kJ/mol

### CuLaSe2
Space group P2_1/c (No. 14), 16 atoms in the conventional cell
Cell: a = 6.796 Å, b = 7.551 Å, c = 7.170 Å, β = 97.60 °
La ×4 at 0.1926 0.4501 0.3011; neighbours 7 Se at 2.97–3.20 Å
Cu ×4 at 0.5704 0.1616 0.5516; neighbours 4 Se at 2.45–2.61 Å
Se ×4 at 0.9129 0.2747 0.9995; neighbours 1 Cu at 2.45 Å, 4 La at 2.97–3.04 Å
Se ×4 at 0.4033 0.3899 0.7224; neighbours 3 Cu at 2.48–2.61 Å, 3 La at 3.03–3.20 Å
Volume 91.2 Å³ per formula unit, formation energy -607 kJ/mol

Crystal structures (±0.05 eV per atom)

### CuLa3SnSe7
Space group P6_3 (No. 173), 24 atoms in the conventional cell
Cell: a = 10.697 Å, c = 6.227 Å
La ×6 at 0.7784 0.6444 0.4653; neighbours 8 Se at 2.96–3.36 Å
Cu ×2 at 0.0000 0.0000 0.9956; neighbours 3 Se at 2.39 Å
Sn ×2 at 0.6667 0.3333 0.8846; neighbours 4 Se at 2.47–2.53 Å
Se ×6 at 0.9025 0.1584 0.9829; neighbours 1 Cu at 2.39 Å, 4 La at 2.96–3.36 Å
Se ×6 at 0.9130 0.4862 0.7186; neighbours 1 Sn at 2.53 Å, 3 La at 3.05–3.21 Å
Se ×2 at 0.3333 0.6667 0.7815; neighbours 1 Sn at 2.47 Å, 3 La at 3.14 Å
Volume 308.5 Å³ per formula unit, formation energy -19.75 eV per formula unit

### SrCuLaSe3
Space group Pnma (No. 62), 24 atoms in the conventional cell
Cell: a = 8.509 Å, b = 4.148 Å, c = 16.775 Å
Sr ×4 at 0.2611 0.2500 0.0332; neighbours 7 Se at 3.07–3.25 Å
La ×4 at 0.0886 0.2500 0.7869; neighbours 8 Se at 3.05–4.03 Å
Cu ×4 at 0.1236 0.2500 0.3638; neighbours 4 Se at 2.43–2.48 Å
Se ×4 at 0.1849 0.2500 0.2195; neighbours 1 Cu at 2.48 Å, 4 La at 3.05–3.12 Å, 1 Sr at 3.19 Å
Se ×4 at 0.0136 0.2500 0.6066; neighbours 2 Cu at 2.43 Å, 3 Sr at 3.08–3.18 Å, 2 La at 3.09–4.03 Å
Se ×4 at 0.3894 0.2500 0.4216; neighbours 1 Cu at 2.46 Å, 2 La at 3.07 Å, 3 Sr at 3.07–3.25 Å
Volume 148.0 Å³ per formula unit, formation energy -11.04 eV per formula unit

### LaCuSi
Space group P6_3/mmc (No. 194), 6 atoms in the conventional cell
Cell: a = 4.247 Å, c = 8.158 Å
La ×2 at 0.0000 0.0000 0.5000; neighbours 6 Si at 3.19 Å, 6 Cu at 3.19 Å, 8 La at 4.08–4.25 Å
Cu ×2 at 0.3333 0.6667 0.7500; neighbours 3 Si at 2.45 Å, 6 La at 3.19 Å
Si ×2 at 0.6667 0.3333 0.7500; neighbours 3 Cu at 2.45 Å, 6 La at 3.19 Å
Volume 63.7 Å³ per formula unit, formation energy -1.92 eV per formula unit

### LaCuSi
Space group P-6m2 (No. 187), 3 atoms in the conventional cell
Cell: a = 4.168 Å, c = 4.226 Å
La ×1 at 0.0000 0.0000 0.0000; neighbours 6 Cu at 3.20 Å, 6 Si at 3.20 Å, 8 La at 4.17–4.23 Å
Cu ×1 at 0.3333 0.6667 0.5000; neighbours 3 Si at 2.41 Å, 6 La at 3.20 Å
Si ×1 at 0.6667 0.3333 0.5000; neighbours 3 Cu at 2.41 Å, 6 La at 3.20 Å
Volume 63.6 Å³ per formula unit, formation energy -1.85 eV per formula unit